Polymorphs of Li2Ni3WO8 (computed, from a machine-learned potential, ±2 kcal/mol)

1) C2/m, 142.0 Å³ per formula unit, energy above the lowest 10.1 kcal/mol
   Li: 4 O at 1.94–1.99 Å
   Ni: 6 O at 1.88–2.17 Å
   W: 6 O at 1.87–1.95 Å
   O: 2 to 3 Ni at 1.88–2.17 Å, 1 Li at 1.94–1.99 Å, 0 to 1 W at 1.87–1.95 Å
2) P2_12_12_1, 141.5 Å³ per formula unit, energy above the lowest 8.8 kcal/mol
   Li: 4 O at 1.91–2.00 Å
   Ni: 6 O at 1.85–2.26 Å
   W: 6 O at 1.83–2.09 Å
   O: 0 to 1 W at 1.83–2.09 Å, 2 to 3 Ni at 1.85–2.26 Å, 1 Li at 1.91–2.00 Å
3) Cc, 136.4 Å³ per formula unit, energy above the lowest 0.0 kcal/mol
   Li: 4 O at 1.78–2.00 Å
   Ni: 6 O at 1.84–2.27 Å
   W: 6 O at 1.82–2.07 Å
   O: 0 to 1 W at 1.82–2.07 Å, 1 Li at 1.78–2.00 Å, 2 to 3 Ni at 1.84–2.27 Å
4) C2/c, 141.2 Å³ per formula unit, energy above the lowest 8.5 kcal/mol
   Li: 4 O at 1.91–1.99 Å
   Ni: 6 O at 1.88–2.14 Å
   W: 6 O at 1.84–2.10 Å
   O: 2 to 3 Ni at 1.88–2.14 Å, 1 Li at 1.91–1.99 Å, 0 to 1 W at 1.84–2.10 Å


Polymorphs of Li2Ni5Si4O14 (±16 kJ/mol)

1) P-1, 262.3 Å³ per formula unit, relative energy 0.2 kJ/mol; a = 5.324 Å, b = 7.287 Å, c = 14.183 Å, α = 85.1 °, β = 79.8 °, γ = 75.8 °
   Li: 5 O at 1.92–2.34 Å
   Si: 4 O at 1.60–1.66 Å
   Ni: 4 to 5 O at 1.93–2.12 Å
   O: 1 to 2 Si at 1.60–1.66 Å, 0 to 3 Ni at 1.93–2.12 Å, 0 to 2 Li at 1.92–2.34 Å
2) P1, 259.9 Å³ per formula unit, relative energy 0.0 kJ/mol; a = 5.273 Å, b = 7.134 Å, c = 7.810 Å, α = 113.4 °, β = 91.2 °, γ = 103.7 °
   Li: 4 to 5 O at 1.92–2.23 Å
   Si: 4 O at 1.60–1.65 Å
   Ni: 4 to 5 O at 1.92–2.36 Å
   O: 1 to 2 Si at 1.60–1.65 Å, 0 to 2 Li at 1.92–2.23 Å, 0 to 3 Ni at 1.92–2.36 Å


Polymorphs of Li2NiC2O6 (±1.7 kcal/mol)

a) P2_1/c, 108.1 Å³ per formula unit, energy above the lowest 0.0 kcal/mol; a = 5.001 Å, b = 7.703 Å, c = 6.087 Å, β = 112.7 °
   Li: 4 O at 1.94–2.14 Å
   Ni: 6 O at 2.06–2.07 Å
   C: 3 O at 1.28 Å
   O: 1 C at 1.28 Å, 1 to 2 Li at 1.94–2.14 Å, 1 Ni at 2.06–2.07 Å
b) P1, 109.3 Å³ per formula unit, energy above the lowest 6.0 kcal/mol; a = 4.998 Å, b = 6.016 Å, c = 7.936 Å, α = 85.3 °, β = 82.9 °, γ = 67.5 °
   Li: 5 O at 1.86–2.33 Å
   Ni: 6 O at 2.01–2.24 Å
   C: 3 O at 1.27–1.31 Å
   O: 1 C at 1.27–1.31 Å, 1 to 2 Li at 1.86–2.33 Å, 1 Ni at 2.01–2.24 Å
c) P2_1/c, 128.8 Å³ per formula unit, energy above the lowest 7.3 kcal/mol; a = 7.531 Å, b = 9.445 Å, c = 8.854 Å, β = 125.1 °
   Li: 4 O at 1.84–2.09 Å
   Ni: 5 O at 1.97–2.03 Å
   C: 3 O at 1.26–1.30 Å
   O: 1 C at 1.26–1.30 Å, 0 to 1 Ni at 1.97–2.03 Å, 1 to 2 Li at 1.84–2.09 Å


Polymorphs of Li2NiCr3O8 (±7 meV/atom)

A) R-3m, 133.8 Å³ per formula unit, relative energy 4 meV/atom
   Li: 4 O at 1.87–1.95 Å
   Cr: 6 O at 1.94 Å
   Ni: 6 O at 1.90 Å
   O: 1 Li at 1.87 Å, 3 Cr at 1.94 Å
   O: 1 Ni at 1.90 Å, 2 Cr at 1.95 Å, 1 Li at 1.95 Å

B) P4_332, 133.6 Å³ per formula unit, relative energy 0 meV/atom
   Li: 4 O at 1.93 Å
   Cr: 6 O at 1.95 Å
   Ni: 6 O at 1.89 Å
   O: 1 Ni at 1.89 Å, 1 Li at 1.93 Å, 2 Cr at 1.95 Å
   O: 1 Li at 1.94 Å, 3 Cr at 1.95 Å

C) R3m, 136.0 Å³ per formula unit, relative energy 51 meV/atom
   Li: 4 O at 1.94 Å
   Li: 6 O at 2.03–2.08 Å
   Cr: 6 O at 1.86–1.98 Å
   Ni: 4 O at 1.92–1.96 Å
   O: 3 Cr at 1.95 Å, 1 Li at 1.95 Å
   O: 2 Cr at 1.86 Å, 2 Li at 1.94–2.08 Å
   O: 2 Cr at 1.92 Å, 1 Ni at 1.92 Å, 1 Li at 2.03 Å
   O: 1 Ni at 1.96 Å, 3 Cr at 1.98 Å